Crystal structures (calculated, ±0.05 eV/atom)

UTe5
Space group Pna2_1 (No. 33), 24 atoms in the conventional cell
Cell: a = 18.054 Å, b = 4.239 Å, c = 10.228 Å
U ×4 at 0.5936 0.8873 0.2467; neighbours 9 Te at 3.10–3.19 Å, 2 U at 4.24 Å
Te ×4 at 0.6617 0.3920 0.4363; neighbours 2 Te at 2.82–3.29 Å, 2 U at 3.11–3.14 Å
Te ×4 at 0.4631 0.3797 0.2594; neighbours 1 Te at 2.84 Å, 2 U at 3.15–3.19 Å
Te ×4 at 0.0004 0.4424 0.4938; neighbours 2 Te at 2.84–3.29 Å, 2 U at 3.10–3.12 Å
Te ×4 at 0.2391 0.3537 0.7509; neighbours 2 Te at 2.79–2.82 Å, 1 U at 3.19 Å
Te ×4 at 0.6664 0.3885 0.0627; neighbours 1 Te at 2.79 Å, 2 U at 3.12 Å
Volume 195.7 Å³ per formula unit, formation energy -0.560 eV/atom

Ce2Ni7P4
Space group Pmn2_1 (No. 31), 26 atoms in the conventional cell
Cell: a = 3.756 Å, b = 9.186 Å, c = 10.365 Å
Ce ×2 at 0.5000 0.0615 0.0007; neighbours 7 P at 2.95–3.84 Å, 12 Ni at 2.97–3.54 Å, 3 Ce at 3.76–4.18 Å
Ce ×2 at 0.5000 0.4416 0.7791; neighbours 8 P at 2.88–3.87 Å, 11 Ni at 2.98–3.27 Å, 3 Ce at 3.76–4.18 Å
Ni ×2 at 0.5000 0.0808 0.3061; neighbours 3 P at 2.17–2.31 Å, 6 Ni at 2.49–2.93 Å, 3 Ce at 3.05–3.17 Å
Ni ×2 at 0.5000 0.1948 0.5698; neighbours 3 P at 2.18–2.34 Å, 6 Ni at 2.45–2.93 Å, 3 Ce at 3.10–3.14 Å
Ni ×2 at 0.5000 0.4010 0.0791; neighbours 4 P at 2.26–2.36 Å, 4 Ni at 2.61–2.65 Å, 4 Ce at 3.13–3.22 Å
Ni ×2 at 0.5000 0.4392 0.4753; neighbours 4 P at 2.28–2.37 Å, 5 Ni at 2.45–2.70 Å, 3 Ce at 2.98–3.15 Å
Ni ×2 at 0.5000 0.7545 0.8994; neighbours 3 P at 2.15–2.32 Å, 7 Ni at 2.40–2.70 Å, 2 Ce at 3.01–3.13 Å
Ni ×2 at 0.5000 0.7755 0.6686; neighbours 4 P at 2.25–2.38 Å, 5 Ni at 2.40–2.70 Å, 3 Ce at 2.97–3.27 Å
Ni ×2 at 0.5000 0.8144 0.2624; neighbours 4 P at 2.33–2.43 Å, 3 Ni at 2.49–2.74 Å, 5 Ce at 3.01–3.54 Å
P ×2 at 0.5000 0.0257 0.7178; neighbours 6 Ni at 2.18–2.43 Å, 4 Ce at 2.95–3.87 Å
P ×2 at 0.5000 0.3158 0.2838; neighbours 7 Ni at 2.17–2.38 Å, 3 Ce at 2.91–3.75 Å
P ×2 at 0.5000 0.6553 0.0874; neighbours 7 Ni at 2.15–2.37 Å, 4 Ce at 2.88–3.84 Å
P ×2 at 0.5000 0.6869 0.4658; neighbours 5 Ni at 2.25–2.41 Å, 4 Ce at 2.94–3.00 Å
Volume 178.8 Å³ per formula unit, formation energy -0.935 eV/atom

Zn3W2Si3O12
Space group Ia-3d (No. 230), 160 atoms in the conventional cell
Cell: a = 11.854 Å
Zn ×24 at 0.6250 0.5000 0.7500; neighbours 4 O at 2.28 Å
Si ×24 at 0.2500 0.6250 0.5000; neighbours 4 O at 1.64 Å
W ×16 at 0.7500 0.2500 0.2500; neighbours 6 O at 2.08 Å
O ×96 at 0.8379 0.5354 0.0582; neighbours 1 Si at 1.64 Å, 1 W at 2.08 Å, 1 Zn at 2.28 Å
Volume 208.2 Å³ per formula unit, formation energy -2.118 eV/atom

CeSe2
Space group P-1 (No. 2), 12 atoms in the conventional cell
Cell: a = 5.587 Å, b = 8.805 Å, c = 8.918 Å, α = 97.41 °, β = 102.78 °, γ = 99.66 °
Ce ×2 at 0.3071 0.1995 0.0026; neighbours 6 Se at 2.69–2.96 Å
Ce ×2 at 0.0597 0.8060 0.6184; neighbours 6 Se at 2.70–2.94 Å
Se ×2 at 0.8170 0.8622 0.3240; neighbours 3 Ce at 2.80–2.84 Å
Se ×2 at 0.1937 0.8535 0.9609; neighbours 4 Ce at 2.86–2.96 Å
Se ×2 at 0.4244 0.2184 0.3257; neighbours 3 Ce at 2.79–2.86 Å
Se ×1 at 0.0000 0.5000 0.5000; neighbours 2 Ce at 2.70 Å
Se ×1 at 0.5000 0.5000 0.0000; neighbours 2 Ce at 2.69 Å
Volume 103.9 Å³ per formula unit, formation energy -1.498 eV/atom

Mg2Cr5P6O24
Space group P-1 (No. 2), 37 atoms in the conventional cell
Cell: a = 6.257 Å, b = 7.843 Å, c = 9.254 Å, α = 105.48 °, β = 107.30 °, γ = 101.90 °
Mg ×2 at 0.2836 0.3019 0.7936; neighbours 5 O at 1.95–2.05 Å
Cr ×2 at 0.0444 0.2119 0.0214; neighbours 6 O at 1.89–2.08 Å
Cr ×2 at 0.6195 0.0437 0.3920; neighbours 6 O at 1.88–2.03 Å
Cr ×1 at 0.0000 0.5000 0.5000; neighbours 6 O at 2.00–2.40 Å
P ×2 at 0.6000 0.2641 0.1293; neighbours 4 O at 1.51–1.56 Å
P ×2 at 0.0997 0.0994 0.3351; neighbours 4 O at 1.48–1.56 Å
P ×2 at 0.2229 0.6486 0.2632; neighbours 4 O at 1.49–1.56 Å
O ×2 at 0.5552 0.1399 0.2244; neighbours 1 P at 1.51 Å, 1 Cr at 1.88 Å
O ×2 at 0.7151 0.4657 0.2450; neighbours 1 P at 1.53 Å, 1 Mg at 1.95 Å, 1 Cr at 2.40 Å
O ×2 at 0.3601 0.2466 0.0016; neighbours 1 P at 1.56 Å, 1 Cr at 2.01 Å, 1 Mg at 2.03 Å
O ×2 at 0.2178 0.6987 0.4370; neighbours 1 P at 1.56 Å, 2 Cr at 2.03–2.17 Å
O ×2 at 0.0764 0.0514 0.1562; neighbours 1 P at 1.55 Å, 2 Cr at 1.99–2.08 Å
O ×2 at 0.1295 0.2973 0.4191; neighbours 1 P at 1.48 Å, 1 Cr at 2.00 Å
O ×2 at 0.2006 0.4474 0.1954; neighbours 1 P at 1.49 Å, 1 Cr at 1.92 Å
O ×2 at 0.3167 0.0438 0.4198; neighbours 1 P at 1.56 Å, 2 Cr at 1.99 Å
O ×2 at 0.1175 0.0290 0.6576; neighbours 1 P at 1.55 Å, 1 Cr at 1.98 Å, 1 Mg at 2.03 Å
O ×2 at 0.4571 0.7690 0.2694; neighbours 1 P at 1.55 Å, 1 Mg at 2.01 Å, 1 Cr at 2.02 Å
O ×2 at 0.0158 0.6951 0.1587; neighbours 1 P at 1.54 Å, 1 Cr at 1.96 Å, 1 Mg at 2.05 Å
O ×2 at 0.7461 0.2041 0.0330; neighbours 1 P at 1.51 Å, 1 Cr at 1.89 Å
Volume 397.3 Å³ per formula unit, formation energy -2.593 eV/atom

LiAg
Space group Pm-3m (No. 221), 2 atoms in the conventional cell
Cell: a = 3.135 Å
Li ×1 at 0.0000 0.0000 0.0000; neighbours 8 Ag at 2.71 Å, 6 Li at 3.13 Å
Ag ×1 at 0.5000 0.5000 0.5000; neighbours 8 Li at 2.71 Å, 6 Ag at 3.13 Å
Volume 30.8 Å³ per formula unit, formation energy -0.139 eV/atom